# Relaxed crystal structures (computed, machine-learned potential, ±0.05 eV/atom)

### CaPmRh2
Space group Fm-3m (No. 225), 16 atoms in the conventional cell
Cell: a = 6.840 Å
Ca ×4; neighbours 8 Rh at 2.96 Å, 6 Pm at 3.42 Å
Pm ×4; neighbours 8 Rh at 2.96 Å, 6 Ca at 3.42 Å, 12 Pm at 4.84 Å
Rh ×8; neighbours 4 Pm at 2.96 Å, 4 Ca at 2.96 Å, 6 Rh at 3.42 Å
Volume 80.0 Å³ per formula unit, formation energy -0.477 eV/atom
Same arrangement of atoms: ScCo2Ga, TbAu2Ga, TmRh2Cd, LiNpRh2

---

### Cu2H12C4NBr3
Space group Pnma (No. 62), 88 atoms in the conventional cell
Cell: a = 16.397 Å, b = 6.524 Å, c = 9.470 Å
Cu ×8; neighbours 4 Br at 2.42–2.57 Å
H ×8; neighbours 1 C at 1.09 Å
H ×8; neighbours 1 C at 1.09 Å
H ×8; neighbours 1 C at 1.09 Å
H ×4; neighbours 1 C at 1.09 Å
H ×8; neighbours 1 C at 1.09 Å
H ×4; neighbours 1 C at 1.09 Å
H ×8; neighbours 1 C at 1.09 Å
C ×8; neighbours 3 H at 1.09 Å, 1 N at 1.49 Å
C ×4; neighbours 3 H at 1.09 Å, 1 N at 1.49 Å
C ×4; neighbours 3 H at 1.09 Å, 1 N at 1.49 Å
Br ×4; neighbours 4 Cu at 2.56 Å
Br ×4; neighbours 2 Cu at 2.45 Å
Br ×4; neighbours 2 Cu at 2.42 Å
N ×4; neighbours 4 C at 1.49 Å
Volume 253.3 Å³ per formula unit, formation energy -0.290 eV/atom

---

### YP3O9
Space group P1 (No. 1), 26 atoms in the conventional cell
Cell: a = 6.701 Å, b = 7.491 Å, c = 8.118 Å, α = 74.55 °, β = 74.08 °, γ = 70.97 °
Y ×1; neighbours 7 O at 2.12–2.51 Å
Y ×1; neighbours 7 O at 2.05–2.65 Å
P ×1; neighbours 3 O at 1.46–1.71 Å, 1 P at 2.19 Å
P ×1; neighbours 4 O at 1.46–1.63 Å
P ×1; neighbours 4 O at 1.46–1.59 Å
P ×1; neighbours 4 O at 1.45–1.59 Å
P ×1; neighbours 3 O at 1.49–1.65 Å, 1 P at 2.19 Å
P ×1; neighbours 4 O at 1.47–1.61 Å
O ×1; neighbours 1 P at 1.49 Å, 2 Y at 2.35–2.55 Å
O ×1; neighbours 1 P at 1.50 Å, 2 Y at 2.48–2.50 Å
O ×1; neighbours 1 P at 1.47 Å, 1 Y at 2.22 Å
O ×1; neighbours 1 P at 1.46 Å, 1 Y at 2.33 Å
O ×1; neighbours 1 P at 1.49 Å, 1 Y at 2.33 Å
O ×1; neighbours 2 P at 1.58–1.60 Å
O ×1; neighbours 1 P at 1.46 Å, 1 Y at 2.51 Å
O ×1; neighbours 1 P at 1.46 Å
O ×1; neighbours 2 P at 1.55–1.61 Å
O ×1; neighbours 2 P at 1.57–1.63 Å
O ×1; neighbours 1 Y at 2.12 Å
O ×1; neighbours 2 P at 1.59–1.71 Å, 1 Y at 2.65 Å
O ×1; neighbours 1 P at 1.45 Å, 1 Y at 2.30 Å
O ×1; neighbours 1 Y at 2.05 Å
O ×1; neighbours 2 P at 1.59 Å
O ×1; neighbours 1 P at 1.49 Å, 1 Y at 2.37 Å
O ×1; neighbours 2 P at 1.55–1.65 Å
O ×1; neighbours 1 P at 1.49 Å, 1 Y at 2.26 Å
Volume 181.7 Å³ per formula unit, formation energy -2.358 eV/atom